Relaxed crystal structures (computed, from a machine-learned potential, ±3 kJ/mol per atom)

### Fe2V4O13
Space group P2_1/c (No. 14), 76 atoms in the conventional cell
Cell: a = 8.287 Å, b = 9.383 Å, c = 14.511 Å, β = 101.98 °
V ×4 at 0.2512 0.2785 0.1724; neighbours 4 O at 1.65–1.78 Å
V ×4 at 0.1444 0.7409 0.8211; neighbours 4 O at 1.65–1.77 Å
V ×4 at 0.0419 0.7924 0.5915; neighbours 4 O at 1.66–1.78 Å
V ×4 at 0.4700 0.2877 0.4045; neighbours 4 O at 1.66–1.77 Å
Fe ×4 at 0.3077 0.5005 0.9810; neighbours 6 O at 1.97–2.02 Å
Fe ×4 at 0.1891 0.4989 0.5067; neighbours 6 O at 1.95–2.05 Å
O ×4 at 0.9459 0.8357 0.3105; neighbours 2 V at 1.77 Å
O ×4 at 0.6554 0.3623 0.4238; neighbours 1 V at 1.66 Å, 1 Fe at 1.96 Å
O ×4 at 0.1426 0.1358 0.4092; neighbours 1 V at 1.67 Å, 1 Fe at 2.00 Å
O ×4 at 0.1346 0.6156 0.0195; neighbours 1 V at 1.66 Å, 1 Fe at 1.97 Å
O ×4 at 0.6871 0.6098 0.9013; neighbours 1 V at 1.65 Å, 1 Fe at 1.99 Å
O ×4 at 0.6075 0.7240 0.7183; neighbours 2 V at 1.76 Å
O ×4 at 0.7721 0.6175 0.3756; neighbours 1 V at 1.66 Å, 1 Fe at 2.00 Å
O ×4 at 0.3480 0.1152 0.9575; neighbours 1 V at 1.66 Å, 1 Fe at 1.95 Å
O ×4 at 0.8398 0.1173 0.1098; neighbours 1 V at 1.65 Å, 1 Fe at 2.00 Å
O ×4 at 0.8336 0.2069 0.2930; neighbours 2 V at 1.77 Å
O ×4 at 0.5050 0.6152 0.0468; neighbours 1 V at 1.76 Å, 2 Fe at 2.00–2.02 Å
O ×4 at 0.2855 0.6193 0.8668; neighbours 1 V at 1.67 Å, 1 Fe at 1.97 Å
O ×4 at 0.0084 0.6167 0.5479; neighbours 1 V at 1.77 Å, 2 Fe at 1.99–2.05 Å
Volume 275.9 Å³ per formula unit, formation energy -3961 kJ/mol

### FeV4O12
Space group C2 (No. 5), 34 atoms in the conventional cell
Cell: a = 9.940 Å, b = 8.637 Å, c = 5.844 Å, β = 110.85 °
V ×4 at 0.2836 0.0921 0.4916; neighbours 4 O at 1.59–1.79 Å
V ×4 at 0.3006 0.9118 0.0182; neighbours 4 O at 1.65–1.77 Å
Fe ×2 at 0.5000 0.5796 0.0000; neighbours 6 O at 1.79–2.02 Å
O ×4 at 0.0973 0.0769 0.3230; neighbours 1 V at 1.77 Å, 1 Fe at 1.79 Å
O ×4 at 0.3233 0.2714 0.5159; neighbours 1 V at 1.59 Å
O ×4 at 0.1244 0.9070 0.9503; neighbours 1 V at 1.65 Å, 1 Fe at 2.02 Å
O ×4 at 0.3710 0.0071 0.3051; neighbours 2 V at 1.77 Å
O ×4 at 0.3444 0.0154 0.7951; neighbours 2 V at 1.76–1.79 Å
O ×4 at 0.3646 0.7296 0.0425; neighbours 1 V at 1.68 Å, 1 Fe at 1.95 Å
Volume 234.4 Å³ per formula unit, formation energy -3345 kJ/mol

### Fe2V3O12
Space group P2_12_12_1 (No. 19), 68 atoms in the conventional cell
Cell: a = 8.237 Å, b = 9.233 Å, c = 11.632 Å
V ×4 at 0.4741 0.3404 0.0464; neighbours 4 O at 1.61–1.83 Å
V ×4 at 0.2585 0.6650 0.8631; neighbours 4 O at 1.64–1.78 Å
V ×4 at 0.2412 0.7513 0.1480; neighbours 4 O at 1.66–1.80 Å
Fe ×4 at 0.9349 0.4393 0.7638; neighbours 6 O at 1.74–2.05 Å
Fe ×4 at 0.0657 0.0497 0.2229; neighbours 6 O at 1.65–1.93 Å
O ×4 at 0.5946 0.4525 0.1390; neighbours 1 Fe at 1.78 Å, 1 V at 1.79 Å
O ×4 at 0.5708 0.3413 0.9184; neighbours 1 V at 1.69 Å, 1 Fe at 1.93 Å
O ×4 at 0.2975 0.4126 0.0334; neighbours 1 V at 1.61 Å
O ×4 at 0.4603 0.1594 0.1097; neighbours 1 Fe at 1.74 Å, 1 V at 1.83 Å
O ×4 at 0.1947 0.7185 0.0028; neighbours 2 V at 1.76–1.78 Å
O ×4 at 0.4446 0.5906 0.8563; neighbours 1 V at 1.68 Å, 1 Fe at 1.88 Å
O ×4 at 0.2693 0.8243 0.7791; neighbours 1 V at 1.77 Å, 2 Fe at 1.90–2.05 Å
O ×4 at 0.1231 0.5585 0.8035; neighbours 1 V at 1.64 Å, 1 Fe at 1.96 Å
O ×4 at 0.0545 0.9601 0.3457; neighbours 1 Fe at 1.65 Å
O ×4 at 0.4282 0.6944 0.1738; neighbours 1 V at 1.66 Å, 1 Fe at 1.97 Å
O ×4 at 0.1107 0.6660 0.2360; neighbours 1 V at 1.68 Å, 1 Fe at 1.87 Å
O ×4 at 0.2490 0.9437 0.1692; neighbours 1 V at 1.80 Å, 2 Fe at 1.90–2.03 Å
Volume 221.2 Å³ per formula unit, formation energy -2841 kJ/mol

### FeVO4
Space group P-1 (No. 2), 36 atoms in the conventional cell
Cell: a = 6.687 Å, b = 8.031 Å, c = 9.319 Å, α = 96.63 °, β = 106.62 °, γ = 101.48 °
V ×2 at 0.0054 0.9978 0.2573; neighbours 4 O at 1.65–1.78 Å
V ×2 at 0.1999 0.6006 0.3436; neighbours 4 O at 1.66–1.78 Å
V ×2 at 0.5212 0.2997 0.1278; neighbours 4 O at 1.68–1.80 Å
Fe ×2 at 0.7528 0.6955 0.4093; neighbours 6 O at 1.96–2.04 Å
Fe ×2 at 0.4654 0.8890 0.2111; neighbours 5 O at 1.87–2.01 Å
Fe ×2 at 0.9690 0.3062 0.0122; neighbours 6 O at 1.93–2.10 Å
O ×2 at 0.6456 0.4865 0.2513; neighbours 1 V at 1.68 Å, 1 Fe at 1.96 Å
O ×2 at 0.2562 0.4351 0.4251; neighbours 1 V at 1.66 Å, 1 Fe at 1.97 Å
O ×2 at 0.0537 0.6984 0.4287; neighbours 1 V at 1.68 Å, 1 Fe at 1.96 Å
O ×2 at 0.1598 0.0927 0.4311; neighbours 1 V at 1.65 Å, 1 Fe at 1.99 Å
O ×2 at 0.4523 0.7399 0.3617; neighbours 1 V at 1.78 Å, 2 Fe at 1.96–2.04 Å
O ×2 at 0.7611 0.8656 0.2632; neighbours 1 V at 1.78 Å, 2 Fe at 1.95–2.04 Å
O ×2 at 0.5290 0.1281 0.2208; neighbours 1 V at 1.71 Å, 1 Fe at 1.87 Å
O ×2 at 0.1512 0.8743 0.1752; neighbours 1 V at 1.78 Å, 2 Fe at 1.99–2.01 Å
O ×2 at 0.3560 0.7299 0.0188; neighbours 1 V at 1.80 Å, 2 Fe at 1.93–2.06 Å
O ×2 at 0.2636 0.2959 0.0380; neighbours 1 V at 1.68 Å, 1 Fe at 1.93 Å
O ×2 at 0.9507 0.1496 0.1556; neighbours 1 V at 1.66 Å, 1 Fe at 1.95 Å
O ×2 at 0.0539 0.5290 0.1474; neighbours 1 V at 1.77 Å, 2 Fe at 1.94–2.10 Å
Volume 77.0 Å³ per formula unit, formation energy -1200 kJ/mol